Relaxed crystal structures (calculated, ±5 kJ/mol per atom)

Li15W7N19
Space group P1 (No. 1), 82 atoms in the conventional cell
Cell: a = 5.719 Å, b = 10.934 Å, c = 17.340 Å, α = 91.15 °, β = 94.42 °, γ = 103.98 °
Li: neighbours 3 to 4 N at 1.91–2.44 Å
W: neighbours 4 N at 1.77–1.98 Å
N: neighbours 1 to 2 W at 1.77–1.98 Å, 1 to 5 Li at 1.91–2.44 Å
Volume 524.1 Å³ per formula unit, formation energy -2186 kJ/mol

CuCClO
Space group Pmn2_1 (No. 31), 8 atoms in the conventional cell
Cell: a = 3.646 Å, b = 8.103 Å, c = 4.894 Å
Cu ×2 at 0.0000 0.6432 0.4968; neighbours 1 C at 1.84 Å, 3 Cl at 2.35–2.37 Å
C ×2 at 0.5000 0.1741 0.2186; neighbours 1 O at 1.13 Å, 1 Cu at 1.84 Å
Cl ×2 at 0.5000 0.6222 0.1905; neighbours 3 Cu at 2.35–2.37 Å
O ×2 at 0.5000 0.0591 0.3497; neighbours 1 C at 1.13 Å
Volume 72.3 Å³ per formula unit, formation energy -296 kJ/mol

Li3RhN2
Space group Ia-3 (No. 206), 96 atoms in the conventional cell
Cell: a = 9.681 Å
Li ×48 at 0.3719 0.3928 0.8670; neighbours 4 N at 2.05–2.20 Å
Rh ×16 at 0.6300 0.3700 0.8700; neighbours 4 N at 2.01–2.06 Å
N ×8 at 0.2500 0.7500 0.2500; neighbours 2 Rh at 2.01 Å, 6 Li at 2.14 Å
N ×24 at 0.2500 0.9881 0.5000; neighbours 6 Li at 2.05–2.20 Å, 2 Rh at 2.06 Å
Volume 56.7 Å³ per formula unit, formation energy -52 kJ/mol
Same arrangement of atoms: Li3GaN2, Li3CoN2, Li3InN2, Na3InN2